# Relaxed crystal structures (computed, machine-learned potential, ±0.03 eV per atom)

Al
Space group Im-3m (No. 229), 2 atoms in the conventional cell
Cell: a = 3.217 Å
Al ×2 at 0.0000 0.0000 0.0000; neighbours 8 Al at 2.79 Å
Volume 16.7 Å³ per formula unit, formation energy 0.10 eV per formula unit
Same arrangement of atoms: Tl, In, Na, Pb

BaCaEuNbO6
Space group F-43m (No. 216), 40 atoms in the conventional cell
Cell: a = 8.417 Å
Ba ×4 at 0.7500 0.2500 0.7500; neighbours 12 O at 2.98 Å
Ca ×4 at 0.7500 0.7500 0.7500; neighbours 12 O at 2.98 Å
Eu ×4 at 0.0000 0.5000 0.0000; neighbours 6 O at 2.23 Å
Nb ×4 at 0.5000 0.0000 0.5000; neighbours 6 O at 1.97 Å
O ×24 at 0.7655 0.0000 0.0000; neighbours 1 Nb at 1.97 Å, 1 Eu at 2.23 Å, 2 Ca at 2.98 Å, 2 Ba at 2.98 Å
Volume 149.1 Å³ per formula unit, formation energy -31.47 eV per formula unit
Same arrangement of atoms: KPrInSbO6, SrPrDyFeO6, KZnPrWO6, SrInZrNbO6

MgHo2Se4
Space group P-1 (No. 2), 28 atoms in the conventional cell
Cell: a = 7.569 Å, b = 9.070 Å, c = 12.097 Å, α = 99.91 °, β = 96.52 °, γ = 91.90 °
Ho ×2 at 0.8595 0.2925 0.6524; neighbours 5 Se at 2.66–2.98 Å
Ho ×2 at 0.7488 0.1261 0.9967; neighbours 6 Se at 2.83–2.95 Å
Ho ×2 at 0.6300 0.4479 0.3362; neighbours 5 Se at 2.65–3.12 Å
Ho ×2 at 0.6396 0.9767 0.3550; neighbours 5 Se at 2.66–2.97 Å
Mg ×2 at 0.8645 0.7939 0.6928; neighbours 4 Se at 2.47–2.60 Å
Mg ×2 at 0.7564 0.5961 0.9902; neighbours 5 Se at 2.69–2.90 Å
Se ×2 at 0.8942 0.3511 0.8806; neighbours 2 Mg at 2.69–2.90 Å, 2 Ho at 2.70–2.92 Å
Se ×2 at 0.8851 0.8367 0.9015; neighbours 2 Mg at 2.47–2.79 Å, 2 Ho at 2.89–2.95 Å
Se ×2 at 0.8474 0.2357 0.4013; neighbours 1 Mg at 2.57 Å, 3 Ho at 2.72–2.98 Å
Se ×2 at 0.7910 0.7166 0.3564; neighbours 3 Ho at 2.65 Å
Se ×2 at 0.7084 0.0040 0.6042; neighbours 1 Mg at 2.60 Å, 3 Ho at 2.74–2.97 Å
Se ×2 at 0.7017 0.5432 0.5985; neighbours 1 Mg at 2.57 Å, 3 Ho at 2.72–3.12 Å
Se ×2 at 0.5904 0.9437 0.1309; neighbours 3 Ho at 2.66–2.84 Å
Se ×2 at 0.5944 0.3962 0.1067; neighbours 2 Ho at 2.72–2.93 Å, 2 Mg at 2.79–2.81 Å
Volume 202.9 Å³ per formula unit, formation energy -12.44 eV per formula unit

Ta6O
Space group C2/m (No. 12), 14 atoms in the conventional cell
Cell: a = 4.866 Å, b = 9.622 Å, c = 4.857 Å, β = 95.78 °
Ta ×4 at 0.2871 0.0000 0.7187; neighbours 1 O at 2.05 Å, 4 Ta at 2.80 Å
Ta ×8 at 0.2614 0.3328 0.7552; neighbours 1 O at 2.25 Å, 3 Ta at 2.80–2.87 Å
O ×2 at 0.5000 0.5000 0.0000; neighbours 6 Ta at 2.05–2.25 Å
Volume 113.1 Å³ per formula unit, formation energy -4.40 eV per formula unit